## TiCoSn polymorphs (computed, ±1.9 kJ/mol)

1) F-43m, 57.7 Å³ per formula unit, relative energy 178.9 kJ/mol
   Ti: 4 Sn at 2.66 Å, 4 Co at 2.66 Å
   Co: 4 Ti at 2.66 Å, 6 Sn at 3.07 Å
   Sn: 4 Ti at 2.66 Å, 6 Co at 3.07 Å
2) F-43m, 52.0 Å³ per formula unit, relative energy 0.0 kJ/mol
   Ti: 4 Co at 2.56 Å, 6 Sn at 2.96 Å
   Co: 4 Sn at 2.56 Å, 4 Ti at 2.56 Å
   Sn: 4 Co at 2.56 Å, 6 Ti at 2.96 Å

---

## TiCr2 polymorphs (±0.5 kcal/mol)

A) P6_3/mmc, 41.2 Å³ per formula unit, energy above the lowest 0.6 kcal/mol; a = 4.888 Å, c = 15.914 Å
   Ti (0.333, 0.667, 0.844): 12 Cr at 2.86 Å, 4 Ti at 2.98 Å
   Ti (0.000, 0.000, 0.094): 12 Cr at 2.84–2.87 Å, 4 Ti at 2.99 Å
   Cr (0.000, 0.500, 0.500): 6 Cr at 2.42–2.44 Å, 6 Ti at 2.86 Å
   Cr (0.837, 0.163, 0.750): 6 Cr at 2.39–2.50 Å, 6 Ti at 2.84–2.86 Å
   Cr (0.667, 0.333, 0.624): 6 Cr at 2.42–2.47 Å, 6 Ti at 2.86 Å

B) P6_3/mmc, 41.2 Å³ per formula unit, energy above the lowest 1.4 kcal/mol; a = 4.896 Å, c = 7.936 Å
   Ti (0.333, 0.667, 0.439): 12 Cr at 2.83–2.87 Å, 4 Ti at 2.99 Å
   Cr (0.659, 0.830, 0.750): 6 Cr at 2.40–2.50 Å, 6 Ti at 2.83–2.87 Å
   Cr (0.000, 0.000, 0.500): 6 Cr at 2.45 Å, 6 Ti at 2.87 Å

C) Fd-3m, 41.1 Å³ per formula unit, energy above the lowest 0.0 kcal/mol; a = 6.904 Å; origin choice 2
   Ti (0.625, 0.625, 0.625): 12 Cr at 2.86 Å, 4 Ti at 2.99 Å
   Cr (0.250, 0.000, 0.250): 6 Cr at 2.44 Å, 6 Ti at 2.86 Å

---

## TiCrTc2 polymorphs (±7 meV/atom)

1) P4/mmm, 55.5 Å³ per formula unit, energy above the lowest 0 meV/atom; a = 4.284 Å, c = 3.025 Å
   Ti (0.500, 0.500, 0.000): 8 Tc at 2.62 Å, 2 Ti at 3.02 Å, 4 Cr at 3.03 Å
   Cr (0.000, 0.000, 0.000): 8 Tc at 2.62 Å, 2 Cr at 3.02 Å, 4 Ti at 3.03 Å
   Tc (0.500, 0.000, 0.500): 4 Ti at 2.62 Å, 4 Cr at 2.62 Å, 6 Tc at 3.02 Å
2) Fm-3m, 55.5 Å³ per formula unit, energy above the lowest 2 meV/atom; a = 6.054 Å
   Ti (0.500, 0.500, 0.000): 8 Tc at 2.62 Å, 6 Cr at 3.03 Å
   Cr (0.000, 0.000, 0.500): 8 Tc at 2.62 Å, 6 Ti at 3.03 Å
   Tc (0.750, 0.750, 0.250): 4 Cr at 2.62 Å, 4 Ti at 2.62 Å, 6 Tc at 3.03 Å